# Crystal structures (calculated, ±0.03 eV/atom)

### Ba2Fe2O5
Space group P2_1/c (No. 14), 126 atoms in the conventional cell
Cell: a = 6.928 Å, b = 11.689 Å, c = 23.297 Å, β = 98.52 °
Ba ×4 at 0.3521 0.8889 0.5355; neighbours 12 O at 2.75–3.35 Å
Ba ×4 at 0.3235 0.3677 0.5387; neighbours 9 O at 2.74–3.23 Å
Ba ×4 at 0.5640 0.8533 0.2571; neighbours 10 O at 2.73–3.25 Å
Ba ×4 at 0.1342 0.6333 0.3218; neighbours 9 O at 2.75–3.24 Å
Ba ×4 at 0.9455 0.3503 0.3864; neighbours 8 O at 2.53–3.02 Å
Ba ×4 at 0.9465 0.8843 0.3991; neighbours 10 O at 2.69–3.02 Å
Ba ×4 at 0.2528 0.3879 0.8289; neighbours 10 O at 2.55–3.11 Å
Fe ×4 at 0.1440 0.3776 0.9650; neighbours 6 O at 1.99–2.19 Å
Fe ×4 at 0.4759 0.3524 0.3976; neighbours 4 O at 1.86–1.89 Å
Fe ×4 at 0.8241 0.1517 0.0285; neighbours 4 O at 1.80–1.89 Å
Fe ×4 at 0.0664 0.8992 0.2593; neighbours 4 O at 1.81–1.89 Å
Fe ×4 at 0.5624 0.3795 0.1009; neighbours 5 O at 1.91–2.05 Å
Fe ×4 at 0.6102 0.9160 0.8145; neighbours 4 O at 1.82–1.91 Å
Fe ×4 at 0.7307 0.1033 0.3257; neighbours 5 O at 1.89–2.06 Å
O ×4 at 0.9336 0.7781 0.2248; neighbours 1 Fe at 1.81 Å, 4 Ba at 2.55–3.00 Å
O ×4 at 0.7492 0.3582 0.1773; neighbours 2 Fe at 1.87–2.05 Å, 4 Ba at 2.75–2.97 Å
O ×4 at 0.5572 0.3692 0.7514; neighbours 2 Fe at 1.86–1.98 Å, 4 Ba at 2.73–3.25 Å
O ×4 at 0.9652 0.4520 0.5739; neighbours 1 Fe at 1.80 Å, 3 Ba at 2.53–2.90 Å
O ×4 at 0.7095 0.7397 0.5754; neighbours 2 Fe at 1.86–2.19 Å, 4 Ba at 2.64–3.06 Å
O ×4 at 0.1075 0.5037 0.2163; neighbours 2 Fe at 1.86–1.97 Å, 4 Ba at 2.86–3.00 Å
O ×4 at 0.6864 0.2426 0.0748; neighbours 2 Fe at 1.87–1.96 Å, 4 Ba at 2.84–3.07 Å
O ×4 at 0.6507 0.8693 0.4645; neighbours 2 Fe at 1.96–2.01 Å, 4 Ba at 2.74–2.84 Å
O ×4 at 0.7018 0.4999 0.0698; neighbours 2 Fe at 1.91–2.03 Å, 4 Ba at 2.68–2.79 Å
O ×4 at 0.3566 0.6027 0.5355; neighbours 2 Fe at 1.88 Å, 4 Ba at 2.76–3.35 Å
O ×4 at 0.7109 0.7863 0.8508; neighbours 1 Fe at 1.82 Å, 4 Ba at 2.71–3.24 Å
O ×4 at 0.4017 0.7540 0.6460; neighbours 2 Fe at 1.88–2.06 Å, 4 Ba at 2.70–2.99 Å
O ×4 at 0.0565 0.8799 0.6101; neighbours 2 Fe at 1.95–2.07 Å, 4 Ba at 2.69–2.88 Å
O ×4 at 0.4464 0.0113 0.8537; neighbours 2 Fe at 1.89–1.91 Å, 3 Ba at 2.76–3.23 Å
O ×4 at 0.1987 0.5122 0.7098; neighbours 2 Fe at 1.89 Å, 4 Ba at 2.82–3.11 Å
O ×2 at 0.0000 0.0000 0.5000; neighbours 2 Fe at 1.99 Å, 4 Ba at 2.69–2.78 Å
O ×4 at 0.9921 0.2473 0.4974; neighbours 2 Fe at 1.88–2.01 Å, 4 Ba at 2.74–2.88 Å
O ×4 at 0.4071 0.0160 0.6434; neighbours 2 Fe at 1.89–1.99 Å, 4 Ba at 2.76–2.89 Å
Volume 133.3 Å³ per formula unit, formation energy -2.400 eV/atom

### Ba2Fe3O7
Space group Pmm2 (No. 25), 12 atoms in the conventional cell
Cell: a = 3.614 Å, b = 12.658 Å, c = 3.688 Å
Ba ×2 at 0.5000 0.7083 0.5305; neighbours 9 O at 2.71–2.77 Å
Fe ×2 at 0.0000 0.8917 0.0292; neighbours 4 O at 1.84–1.87 Å
Fe ×1 at 0.0000 0.5000 0.9033; neighbours 4 O at 1.80–1.94 Å
O ×1 at 0.5000 0.5000 0.7140; neighbours 2 Fe at 1.94 Å, 2 Ba at 2.72 Å
O ×2 at 0.0000 0.8702 0.5288; neighbours 2 Fe at 1.86 Å, 2 Ba at 2.73 Å
O ×2 at 0.5000 0.8663 0.0283; neighbours 2 Fe at 1.84 Å, 2 Ba at 2.72 Å
O ×2 at 0.0000 0.6362 0.0438; neighbours 1 Fe at 1.80 Å, 4 Ba at 2.71–2.77 Å
Volume 168.7 Å³ per formula unit, formation energy -1.857 eV/atom

### Ba3Fe3O8
Space group P1 (No. 1), 56 atoms in the conventional cell
Cell: a = 5.638 Å, b = 11.304 Å, c = 13.381 Å, α = 66.16 °, β = 89.40 °, γ = 88.07 °
Ba ×1 at 0.2505 0.6254 0.0003; neighbours 12 O at 2.81–2.96 Å
Ba ×1 at 0.7566 0.3722 0.0002; neighbours 12 O at 2.81–2.94 Å
Ba ×1 at 0.2592 0.1240 0.9981; neighbours 12 O at 2.76–2.97 Å
Ba ×1 at 0.7571 0.8763 0.9979; neighbours 12 O at 2.79–2.94 Å
Ba ×1 at 0.2582 0.2744 0.6804; neighbours 9 O at 2.68–3.63 Å
Ba ×1 at 0.7523 0.0230 0.6764; neighbours 10 O at 2.65–3.05 Å
Ba ×1 at 0.7692 0.7284 0.3089; neighbours 9 O at 2.60–3.27 Å
Ba ×1 at 0.2617 0.9739 0.3198; neighbours 10 O at 2.64–3.21 Å
Ba ×1 at 0.2531 0.7784 0.6769; neighbours 11 O at 2.70–3.05 Å
Ba ×1 at 0.7507 0.5275 0.6846; neighbours 10 O at 2.65–3.40 Å
Ba ×1 at 0.7546 0.2140 0.3324; neighbours 11 O at 2.75–3.34 Å
Ba ×1 at 0.2484 0.4691 0.3170; neighbours 9 O at 2.58–3.08 Å
Fe ×1 at 0.2117 0.5974 0.5247; neighbours 4 O at 1.84–1.86 Å
Fe ×1 at 0.7909 0.8812 0.4900; neighbours 5 O at 1.77–2.04 Å
Fe ×1 at 0.7229 0.4302 0.4723; neighbours 4 O at 1.78–1.92 Å
Fe ×1 at 0.2688 0.0843 0.5119; neighbours 4 O at 1.81–1.88 Å
Fe ×1 at 0.2631 0.8064 0.1453; neighbours 5 O at 1.83–1.92 Å
Fe ×1 at 0.7655 0.0548 0.1650; neighbours 6 O at 1.91–2.29 Å
Fe ×1 at 0.7566 0.1943 0.8507; neighbours 5 O at 1.84–1.94 Å
Fe ×1 at 0.2462 0.9460 0.8322; neighbours 6 O at 1.92–2.33 Å
Fe ×1 at 0.2546 0.3014 0.1500; neighbours 5 O at 1.91–2.00 Å
Fe ×1 at 0.7394 0.5324 0.1623; neighbours 6 O at 1.91–2.47 Å
Fe ×1 at 0.7524 0.6956 0.8513; neighbours 5 O at 1.90–2.02 Å
Fe ×1 at 0.2605 0.4610 0.8383; neighbours 6 O at 1.92–2.33 Å
O ×1 at 0.2595 0.8821 0.9888; neighbours 2 Fe at 1.92 Å, 4 Ba at 2.79–2.85 Å
O ×1 at 0.7589 0.1197 0.0088; neighbours 2 Fe at 1.91–1.94 Å, 4 Ba at 2.81–2.82 Å
O ×1 at 0.2551 0.3701 0.9944; neighbours 2 Fe at 1.91 Å, 4 Ba at 2.76–2.92 Å
O ×1 at 0.7525 0.6260 0.0064; neighbours 2 Fe at 1.90–1.92 Å, 4 Ba at 2.79–2.90 Å
O ×1 at 0.2560 0.5340 0.6733; neighbours 2 Fe at 1.84–2.02 Å, 4 Ba at 2.78–2.90 Å
O ×1 at 0.7568 0.7804 0.6301; neighbours 1 Fe at 1.77 Å, 4 Ba at 2.65–3.05 Å
O ×1 at 0.7535 0.4661 0.3252; neighbours 2 Fe at 1.85–2.00 Å, 4 Ba at 2.79–2.89 Å
O ×1 at 0.2587 0.2205 0.3809; neighbours 1 Fe at 1.81 Å, 4 Ba at 2.58–3.21 Å
O ×1 at 0.2549 0.0475 0.6617; neighbours 2 Fe at 1.88–2.10 Å, 4 Ba at 2.68–2.97 Å
O ×1 at 0.6431 0.2690 0.5555; neighbours 1 Fe at 1.78 Å, 3 Ba at 2.65–3.34 Å
O ×1 at 0.7567 0.9490 0.3389; neighbours 2 Fe at 1.86–2.15 Å, 4 Ba at 2.68–2.96 Å
O ×1 at 0.0451 0.7559 0.4761; neighbours 2 Fe at 1.86–2.04 Å, 4 Ba at 2.81–3.40 Å
O ×1 at 0.5130 0.9745 0.4984; neighbours 2 Fe at 1.88 Å, 4 Ba at 2.79–3.07 Å
O ×1 at 0.5016 0.5635 0.4724; neighbours 2 Fe at 1.86–1.92 Å, 4 Ba at 2.71–3.63 Å
O ×1 at 0.0015 0.9998 0.5002; neighbours 2 Fe at 1.85 Å, 4 Ba at 2.83–2.99 Å
O ×1 at 0.0131 0.4787 0.5074; neighbours 2 Fe at 1.86 Å, 4 Ba at 2.85–3.27 Å
O ×1 at 0.5070 0.5799 0.8351; neighbours 2 Fe at 1.95–2.01 Å, 4 Ba at 2.67–2.84 Å
O ×1 at 0.9978 0.5787 0.8340; neighbours 2 Fe at 1.94 Å, 4 Ba at 2.71–2.89 Å
O ×1 at 0.4966 0.4165 0.1656; neighbours 2 Fe at 1.91–1.99 Å, 4 Ba at 2.70–2.84 Å
O ×1 at 0.0069 0.4180 0.1665; neighbours 2 Fe at 1.94–1.96 Å, 4 Ba at 2.70–2.88 Å
O ×1 at 0.5318 0.0911 0.8313; neighbours 2 Fe at 1.84–2.33 Å, 4 Ba at 2.69–2.84 Å
O ×1 at 0.9953 0.0886 0.8269; neighbours 2 Fe at 1.88–2.09 Å, 4 Ba at 2.70–2.92 Å
O ×1 at 0.4916 0.9081 0.1692; neighbours 2 Fe at 1.87–2.29 Å, 4 Ba at 2.62–2.87 Å
O ×1 at 0.0278 0.9141 0.1685; neighbours 2 Fe at 1.88–2.12 Å, 4 Ba at 2.65–2.94 Å
O ×1 at 0.5060 0.1670 0.1749; neighbours 2 Fe at 1.94–1.97 Å, 4 Ba at 2.67–2.97 Å
O ×1 at 0.4967 0.6763 0.1692; neighbours 2 Fe at 1.87–2.12 Å, 4 Ba at 2.68–2.92 Å
O ×1 at 0.0101 0.1678 0.1751; neighbours 2 Fe at 1.95–2.00 Å, 4 Ba at 2.64–2.94 Å
O ×1 at 0.0393 0.6841 0.1684; neighbours 2 Fe at 1.83–2.47 Å, 4 Ba at 2.60–2.88 Å
O ×1 at 0.5074 0.8317 0.8255; neighbours 2 Fe at 1.95 Å, 4 Ba at 2.69–2.96 Å
O ×1 at 0.5177 0.3233 0.8269; neighbours 2 Fe at 1.88–2.14 Å, 4 Ba at 2.70–2.94 Å
O ×1 at 0.0026 0.8282 0.8291; neighbours 2 Fe at 1.96–2.02 Å, 4 Ba at 2.69–2.86 Å
O ×1 at 0.9812 0.3187 0.8287; neighbours 2 Fe at 1.86–2.33 Å, 4 Ba at 2.67–2.87 Å
Volume 194.9 Å³ per formula unit, formation energy -2.328 eV/atom

### Ba8Fe8O21
Space group P1 (No. 1), 37 atoms in the conventional cell
Cell: a = 5.656 Å, b = 5.688 Å, c = 18.784 Å, α = 81.60 °, β = 88.79 °, γ = 60.58 °
Ba ×1 at 0.2425 0.5060 0.7430; neighbours 11 O at 2.75–2.93 Å
Ba ×1 at 0.6056 0.7590 0.8701; neighbours 10 O at 2.73–2.88 Å
Ba ×1 at 0.9690 0.0185 0.9903; neighbours 11 O at 2.76–3.23 Å
Ba ×1 at 0.1740 0.7415 0.3801; neighbours 9 O at 2.59–3.32 Å
Ba ×1 at 0.5299 0.9916 0.5056; neighbours 11 O at 2.68–3.00 Å
Ba ×1 at 0.8884 0.2442 0.6231; neighbours 12 O at 2.78–2.97 Å
Ba ×1 at 0.3419 0.2692 0.1151; neighbours 11 O at 2.71–3.52 Å
Ba ×1 at 0.7494 0.5062 0.2411; neighbours 9 O at 2.54–3.60 Å
Fe ×1 at 0.3127 0.3377 0.9388; neighbours 5 O at 1.86–2.01 Å
Fe ×1 at 0.2083 0.6147 0.5635; neighbours 6 O at 1.80–2.31 Å
Fe ×1 at 0.8981 0.1847 0.8004; neighbours 5 O at 1.86–2.00 Å
Fe ×1 at 0.5476 0.8939 0.6913; neighbours 6 O at 1.90–2.34 Å
Fe ×1 at 0.0074 0.9119 0.1622; neighbours 4 O at 1.83–1.87 Å
Fe ×1 at 0.8109 0.3861 0.4459; neighbours 5 O at 1.85–2.11 Å
Fe ×1 at 0.5748 0.0535 0.3159; neighbours 4 O at 1.79–1.90 Å
Fe ×1 at 0.6657 0.6314 0.0512; neighbours 6 O at 1.95–2.25 Å
O ×1 at 0.4690 0.0033 0.9996; neighbours 2 Fe at 1.86–1.95 Å, 4 Ba at 2.71–2.88 Å
O ×1 at 0.6051 0.2623 0.8702; neighbours 2 Fe at 1.99–2.00 Å, 4 Ba at 2.78–2.88 Å
O ×1 at 0.9724 0.5316 0.9863; neighbours 2 Fe at 1.96–1.99 Å, 4 Ba at 2.73–2.92 Å
O ×1 at 0.1058 0.2562 0.8695; neighbours 2 Fe at 1.98–2.01 Å, 4 Ba at 2.76–2.88 Å
O ×1 at 0.7581 0.9918 0.7520; neighbours 2 Fe at 1.96–1.98 Å, 4 Ba at 2.76–2.93 Å
O ×1 at 0.4580 0.5246 0.9915; neighbours 2 Fe at 1.99 Å, 4 Ba at 2.79–2.91 Å
O ×1 at 0.9094 0.7414 0.6149; neighbours 2 Fe at 1.80–2.34 Å, 4 Ba at 2.68–2.87 Å
O ×1 at 0.2384 0.9919 0.7520; neighbours 2 Fe at 1.95–1.97 Å, 4 Ba at 2.76–2.92 Å
O ×1 at 0.3927 0.2301 0.6267; neighbours 2 Fe at 1.90–2.08 Å, 4 Ba at 2.72–2.84 Å
O ×1 at 0.7370 0.5214 0.7407; neighbours 2 Fe at 1.86–1.93 Å, 4 Ba at 2.78–2.86 Å
O ×1 at 0.6383 0.2660 0.3701; neighbours 2 Fe at 1.85–2.11 Å, 4 Ba at 2.72–3.02 Å
O ×1 at 0.3721 0.7430 0.6187; neighbours 2 Fe at 1.84–2.20 Å, 4 Ba at 2.75–2.90 Å
O ×1 at 0.0385 0.5020 0.4958; neighbours 2 Fe at 1.96–2.01 Å, 4 Ba at 2.69–2.95 Å
O ×1 at 0.6779 0.7191 0.3743; neighbours 2 Fe at 1.87–1.97 Å, 4 Ba at 2.79–2.99 Å
O ×1 at 0.2582 0.1934 0.2650; neighbours 1 Fe at 1.79 Å, 4 Ba at 2.54–3.60 Å
O ×1 at 0.0344 0.0235 0.4851; neighbours 2 Fe at 1.85–2.31 Å, 4 Ba at 2.59–2.97 Å
O ×1 at 0.5124 0.4987 0.5033; neighbours 2 Fe at 1.87–1.92 Å, 4 Ba at 2.75–2.86 Å
O ×1 at 0.8643 0.9400 0.2530; neighbours 2 Fe at 1.87–1.90 Å, 4 Ba at 2.74–3.52 Å
O ×1 at 0.8485 0.7511 0.1185; neighbours 2 Fe at 1.84–2.03 Å, 4 Ba at 2.71–2.93 Å
O ×1 at 0.8486 0.2674 0.1140; neighbours 2 Fe at 1.85–2.00 Å, 4 Ba at 2.80–2.86 Å
O ×1 at 0.3594 0.7412 0.1361; neighbours 2 Fe at 1.83–2.25 Å, 4 Ba at 2.66–3.23 Å
Volume 519.8 Å³ per formula unit, formation energy -2.333 eV/atom

### BaFe4O8
Space group P-31m (No. 162), 13 atoms in the conventional cell
Cell: a = 5.433 Å, c = 7.331 Å
Ba ×1 at 0.0000 0.0000 0.0000; neighbours 12 O at 2.91–3.14 Å
Fe ×4 at 0.3333 0.6667 0.7510; neighbours 4 O at 1.81–1.82 Å
O ×6 at 0.3506 0.3506 0.7000; neighbours 2 Fe at 1.81 Å, 1 Ba at 2.91 Å
O ×2 at 0.3333 0.6667 0.0000; neighbours 2 Fe at 1.82 Å, 3 Ba at 3.14 Å
Volume 187.4 Å³ per formula unit, formation energy -1.594 eV/atom

### Ba4Fe9O20
Space group P321 (No. 150), 33 atoms in the conventional cell
Cell: a = 5.891 Å, c = 14.041 Å
Ba ×2 at 0.3333 0.6667 0.5775; neighbours 12 O at 2.73–3.17 Å
Ba ×2 at 0.0000 0.0000 0.7397; neighbours 12 O at 2.86–3.11 Å
Fe ×1 at 0.0000 0.0000 0.0000; neighbours 6 O at 2.05 Å
Fe ×2 at 0.3333 0.6667 0.8192; neighbours 6 O at 1.89–2.21 Å
Fe ×2 at 0.6667 0.3333 0.7853; neighbours 4 O at 1.84–1.94 Å
Fe ×3 at 0.0000 0.4993 0.0000; neighbours 6 O at 2.00–2.01 Å
Fe ×1 at 0.0000 0.0000 0.5000; neighbours 6 O at 1.82 Å
O ×6 at 0.1718 0.3409 0.9232; neighbours 4 Fe at 2.00–2.21 Å, 1 Ba at 3.11 Å
O ×6 at 0.0135 0.4928 0.7510; neighbours 2 Fe at 1.84–1.89 Å, 3 Ba at 2.87–3.03 Å
O ×6 at 0.8871 0.6993 0.5683; neighbours 1 Fe at 1.82 Å, 4 Ba at 2.73–3.17 Å
O ×2 at 0.6667 0.3333 0.9232; neighbours 4 Fe at 1.94–2.01 Å
Volume 422.1 Å³ per formula unit, formation energy -1.902 eV/atom

### BaFe15O23
Space group R-3m (No. 166), 234 atoms in the conventional cell
Cell: a = 5.875 Å, c = 83.760 Å
Ba ×6 at 0.3333 0.6667 0.7645; neighbours 12 O at 2.85–2.94 Å
Fe ×18 at 0.4978 0.5022 0.8037; neighbours 6 O at 1.92–2.08 Å
Fe ×18 at 0.8343 0.1657 0.9409; neighbours 6 O at 1.93–2.12 Å
Fe ×6 at 0.0000 0.0000 0.7484; neighbours 6 O at 1.97–2.06 Å
Fe ×6 at 0.3333 0.6667 0.8857; neighbours 6 O at 1.97–2.06 Å
Fe ×6 at 0.6667 0.3333 0.9709; neighbours 6 O at 1.97–2.04 Å
Fe ×6 at 0.0000 0.0000 0.9779; neighbours 4 O at 1.88–1.90 Å
Fe ×6 at 0.3333 0.6667 0.8411; neighbours 4 O at 1.89 Å
Fe ×6 at 0.6667 0.3333 0.7668; neighbours 5 O at 1.86–2.51 Å
Fe ×6 at 0.3333 0.6667 0.9634; neighbours 4 O at 1.89–1.90 Å
Fe ×9 at 0.8333 0.1667 0.6667; neighbours 6 O at 2.03–2.06 Å
Fe ×3 at 0.6667 0.3333 0.8333; neighbours 6 O at 2.00 Å
O ×18 at 0.1700 0.3400 0.7924; neighbours 3 Fe at 1.92–1.97 Å, 1 Ba at 2.86 Å
O ×18 at 0.4848 0.9695 0.9020; neighbours 3 Fe at 1.86–2.06 Å, 2 Ba at 2.94 Å
O ×6 at 0.3333 0.6667 0.7111; neighbours 4 Fe at 1.88–2.08 Å
O ×18 at 0.1691 0.3381 0.7370; neighbours 3 Fe at 1.93–1.97 Å, 1 Ba at 2.85 Å
O ×18 at 0.8251 0.1749 0.9859; neighbours 4 Fe at 1.90–2.04 Å
O ×6 at 0.6667 0.3333 0.7916; neighbours 4 Fe at 1.99–2.08 Å
O ×18 at 0.5109 0.0217 0.9569; neighbours 4 Fe at 1.89–2.12 Å
O ×6 at 0.3333 0.6667 0.8185; neighbours 4 Fe at 1.89–2.08 Å
O ×18 at 0.5110 0.0220 0.8479; neighbours 4 Fe at 1.90–2.08 Å
O ×6 at 0.0000 0.0000 0.6805; neighbours 4 Fe at 1.90–2.06 Å
O ×6 at 0.6667 0.3333 0.9298; neighbours 4 Fe at 1.95–2.51 Å
Volume 417.2 Å³ per formula unit, formation energy -1.805 eV/atom

### BaFe18O27
Space group P6_3/mmc (No. 194), 92 atoms in the conventional cell
Cell: a = 5.885 Å, c = 32.686 Å
Ba ×2 at 0.0000 0.0000 0.2500; neighbours 12 O at 2.85–2.95 Å
Fe ×4 at 0.3333 0.6667 0.0941; neighbours 4 O at 1.89–1.92 Å
Fe ×12 at 0.1656 0.8344 0.6511; neighbours 6 O at 1.92–2.11 Å
Fe ×4 at 0.0000 0.0000 0.4436; neighbours 4 O at 1.86–1.90 Å
Fe ×2 at 0.6667 0.3333 0.2500; neighbours 5 O at 1.86–2.25 Å
Fe ×4 at 0.6667 0.3333 0.7082; neighbours 6 O at 1.97–2.06 Å
Fe ×6 at 0.0000 0.5000 0.0000; neighbours 6 O at 2.04–2.06 Å
Fe ×4 at 0.3333 0.6667 0.9256; neighbours 6 O at 1.98–2.04 Å
O ×12 at 0.1639 0.8361 0.3207; neighbours 3 Fe at 1.92–1.97 Å, 1 Ba at 2.85 Å
O ×12 at 0.9773 0.4887 0.1107; neighbours 4 Fe at 1.89–2.11 Å
O ×4 at 0.0000 0.0000 0.6134; neighbours 4 Fe at 1.86–2.09 Å
O ×12 at 0.8250 0.6500 0.0362; neighbours 4 Fe at 1.90–2.04 Å
O ×6 at 0.9691 0.4845 0.7500; neighbours 3 Fe at 1.86–2.06 Å, 2 Ba at 2.95 Å
O ×4 at 0.3333 0.6667 0.8188; neighbours 4 Fe at 1.97–2.25 Å
O ×4 at 0.3333 0.6667 0.4646; neighbours 4 Fe at 1.92–2.06 Å
Volume 490.1 Å³ per formula unit, formation energy -1.784 eV/atom